NaJ3GeS7 (P6_3), J = Ce, Nd, Sm and Gd (calculated, machine-learned potential, ±0.7 kcal/mol per atom)

NaCe3GeS7: a 10.282 Å; c 5.786 Å; volume per formula unit 264.9 Å³; formation energy -517 kcal/mol. NaNd3GeS7: a 10.162 Å; c 5.756 Å; volume per formula unit 257.4 Å³; formation energy -506 kcal/mol. NaSm3GeS7: a 10.073 Å; c 5.743 Å; volume per formula unit 252.3 Å³; formation energy -498 kcal/mol. NaGd3GeS7: a 9.984 Å; c 5.724 Å; volume per formula unit 247.1 Å³; formation energy -494 kcal/mol.